Crystal structure (computed, machine-learned potential, ±1.2 kcal/mol per atom)

### Eu2PdAu
Space group Fm-3m (No. 225), 16 atoms in the conventional cell
Cell: a = 7.335 Å
Eu ×8 at 0.2500 0.7500 0.7500; neighbours 4 Pd at 3.18 Å, 4 Au at 3.18 Å, 6 Eu at 3.67 Å
Pd ×4 at 0.0000 0.0000 0.0000; neighbours 8 Eu at 3.18 Å
Au ×4 at 0.5000 0.5000 0.5000; neighbours 8 Eu at 3.18 Å
Volume 98.7 Å³ per formula unit, formation energy -61 kcal/mol